Relaxed crystal structures (calculated, machine-learned potential, ±3 kJ/mol per atom)

BePdO3
Space group Pm-3m (No. 221), 5 atoms in the conventional cell
Cell: a = 3.466 Å
Be ×1 at 0.5000 0.5000 0.5000
Pd ×1 at 0.0000 0.0000 0.0000
O ×3 at 0.5000 0.5000 0.0000
Volume 41.6 Å³ per formula unit, formation energy −255 kJ/mol
Same arrangement of atoms: UTcO3, PbVO3, InOsO3, TlTcO3

BePmO3
Space group Pm-3m (No. 221), 5 atoms in the conventional cell
Cell: a = 3.586 Å
Pm ×1 at 0.0000 0.0000 0.0000
Be ×1 at 0.5000 0.5000 0.5000
O ×3 at 0.5000 0.5000 0.0000
Volume 46.1 Å³ per formula unit, formation energy −1339 kJ/mol
Same arrangement of atoms: RbAgF3, CsCdCl3, SrOsO3, YWO3

BePtO3
Space group Pm-3m (No. 221), 5 atoms in the conventional cell
Cell: a = 3.466 Å
Be ×1 at 0.0000 0.0000 0.0000
Pt ×1 at 0.5000 0.5000 0.5000
O ×3 at 0.0000 0.0000 0.5000
Volume 41.6 Å³ per formula unit, formation energy −188 kJ/mol
Same arrangement of atoms: TlPrO3, RbPuO3, BeAuO3, CsInBr3

Rb2Be2O3
Space group Pnma (No. 62), 28 atoms in the conventional cell
Cell: a = 10.521 Å, b = 5.329 Å, c = 7.678 Å
Rb ×4 at 0.5894 0.7500 0.3744
Rb ×4 at 0.6103 0.2500 0.0166
Be ×4 at 0.6639 0.7500 0.7850
Be ×4 at 0.7065 0.2500 0.6145
O ×4 at 0.6815 0.7500 0.9852
O ×8 at 0.6521 0.4990 0.6858
Volume 107.6 Å³ per formula unit, formation energy −1617 kJ/mol

Rb2Be2O3
Space group P2_1/c (No. 14), 14 atoms in the conventional cell
Cell: a = 4.931 Å, b = 8.551 Å, c = 6.443 Å, β = 115.29 °
Rb ×4 at 0.7232 0.3471 0.4296
Be ×4 at 0.8028 0.5079 0.0032
O ×2 at 0.5000 0.5000 0.0000
O ×4 at 0.8938 0.9466 0.3060
Volume 122.8 Å³ per formula unit, formation energy −1592 kJ/mol

Rb2Be2O3
Space group P4_132 (No. 213), 28 atoms in the conventional cell
Cell: a = 7.369 Å
Rb ×8 at 0.0023 0.5023 0.9977
Be ×8 at 0.9723 0.5277 0.4723
O ×12 at 0.6102 0.3750 0.1398
Volume 100.1 Å³ per formula unit, formation energy −1608 kJ/mol

RbBeO3
Space group P1 (No. 1), 5 atoms in the conventional cell
Cell: a = 3.092 Å, b = 4.386 Å, c = 5.373 Å, α = 87.44 °, β = 79.34 °, γ = 89.02 °
Rb ×1 at 0.5137 0.5251 0.4248
Be ×1 at 0.9308 0.0906 0.9107
O ×1 at 0.9374 0.0014 0.6329
O ×1 at 0.2088 0.3497 0.9953
O ×1 at 0.4093 0.0332 0.0364
Volume 71.5 Å³ per formula unit, formation energy −645 kJ/mol

Rb2Be2Si2O7
Space group Pnn2 (No. 34), 26 atoms in the conventional cell
Cell: a = 5.116 Å, b = 8.259 Å, c = 8.864 Å
Rb ×2 at 0.5000 0.0000 0.4470
Rb ×2 at 0.0000 0.0000 0.9976
Be ×4 at 0.5031 0.2436 0.8112
Si ×4 at 0.9974 0.8018 0.6421
O ×4 at 0.2866 0.7449 0.6895
O ×4 at 0.0816 0.2635 0.4773
O ×4 at 0.2853 0.7507 0.2669
O ×2 at 0.0000 0.0000 0.6321
Volume 187.2 Å³ per formula unit, formation energy −3709 kJ/mol